## Relaxed crystal structures (computed, from a machine-learned potential, ±0.05 eV per atom)

NaCd2Si3O9
Space group P-1 (No. 2), 30 atoms in the conventional cell
Cell: a = 6.766 Å, b = 6.961 Å, c = 7.836 Å, α = 95.05 °, β = 102.26 °, γ = 90.40 °
Na ×2 at 0.2587 0.3447 0.5556
Cd ×2 at 0.5880 0.1460 0.8550
Cd ×2 at 0.0891 0.1381 0.8514
Si ×2 at 0.5915 0.6584 0.7830
Si ×2 at 0.0524 0.6524 0.7871
Si ×2 at 0.2632 0.8540 0.5435
O ×2 at 0.6080 0.8300 0.9354
O ×2 at 0.1090 0.8233 0.9423
O ×2 at 0.4702 0.7274 0.5944
O ×2 at 0.0874 0.7196 0.5996
O ×2 at 0.7911 0.1256 0.6624
O ×2 at 0.2912 0.0537 0.6663
O ×2 at 0.4870 0.4533 0.8083
O ×2 at 0.1699 0.4530 0.8254
O ×2 at 0.8112 0.5979 0.7447
Volume 179.5 Å³ per formula unit, formation energy -36.55 eV per formula unit

NaCd3V4O12
Space group P1 (No. 1), 20 atoms in the conventional cell
Cell: a = 5.252 Å, b = 5.295 Å, c = 7.516 Å, α = 90.38 °, β = 90.49 °, γ = 90.24 °
Na ×1 at 0.5070 0.5358 0.2446
V ×1 at 0.9971 0.5033 0.9905
V ×1 at 0.4832 0.9951 0.4988
V ×1 at 0.9821 0.4980 0.4798
V ×1 at 0.5041 0.0035 0.9995
Cd ×1 at 0.9966 0.0318 0.2496
Cd ×1 at 0.4860 0.4636 0.7454
Cd ×1 at 0.0065 0.9633 0.7458
O ×1 at 0.8097 0.7775 0.0503
O ×1 at 0.7179 0.2974 0.4614
O ×1 at 0.2003 0.2124 0.5523
O ×1 at 0.3065 0.7190 0.9590
O ×1 at 0.2022 0.2177 0.9608
O ×1 at 0.2908 0.7066 0.5495
O ×1 at 0.8055 0.7903 0.4551
O ×1 at 0.7082 0.2701 0.0402
O ×1 at 0.4223 0.9875 0.2624
O ×1 at 0.0799 0.4745 0.2602
O ×1 at 0.5884 0.0243 0.7435
O ×1 at 0.9057 0.5283 0.7514
Volume 209.0 Å³ per formula unit, formation energy -41.95 eV per formula unit

Na4CdP2
Space group R-3m (No. 166), 21 atoms in the conventional cell
Cell: a = 4.973 Å, c = 25.501 Å
Na ×6 at 0.0000 0.0000 0.7933
Na ×6 at 0.6667 0.3333 0.9267
Cd ×3 at 0.3333 0.6667 0.6667
P ×6 at 0.3333 0.6667 0.7605
Volume 182.1 Å³ per formula unit, formation energy -2.89 eV per formula unit

NaCdPb2
Space group Cm (No. 8), 8 atoms in the conventional cell
Cell: a = 11.032 Å, b = 3.434 Å, c = 5.661 Å, β = 98.93 °
Na ×2 at 0.3760 0.0000 0.2459
Cd ×2 at 0.6239 0.5000 0.5072
Pb ×2 at 0.6243 0.0000 0.0102
Pb ×2 at 0.3738 0.5000 0.7367
Volume 105.9 Å³ per formula unit, formation energy -0.23 eV per formula unit

NaPd2Cd
Space group I4/mmm (No. 139), 8 atoms in the conventional cell
Cell: a = 4.548 Å, c = 6.402 Å
Na ×2 at 0.5000 0.5000 0.5000
Cd ×2 at 0.0000 0.0000 0.5000
Pd ×4 at 0.5000 0.0000 0.7500
Volume 66.2 Å³ per formula unit, formation energy -0.97 eV per formula unit

NaRhCd2
Space group Fm-3m (No. 225), 16 atoms in the conventional cell
Cell: a = 6.599 Å
Na ×4 at 0.0000 0.0000 0.5000
Cd ×8 at 0.2500 0.2500 0.7500
Rh ×4 at 0.5000 0.0000 0.5000
Volume 71.8 Å³ per formula unit, formation energy -0.17 eV per formula unit

* * *

## Relaxed crystal structures (±5 kJ/mol per atom)

### NaRhCd2
Space group P4/mmm (No. 123), 4 atoms in the conventional cell
Cell: a = 4.680 Å, c = 3.252 Å
Na ×1 at 0.5000 0.5000 0.0000
Cd ×2 at 0.0000 0.5000 0.5000
Rh ×1 at 0.0000 0.0000 0.0000
Volume 71.2 Å³ per formula unit, formation energy -15 kJ/mol

---

### NaCdSbS3
Space group C2/c (No. 15), 48 atoms in the conventional cell
Cell: a = 8.131 Å, b = 8.124 Å, c = 16.947 Å, β = 103.24 °
Na ×8 at 0.6597 0.8466 0.5781
Cd ×4 at 0.5000 0.6151 0.7500
Cd ×4 at 0.5000 0.1221 0.7500
Sb ×8 at 0.1780 0.1313 0.0937
S ×8 at 0.5513 0.5597 0.9020
S ×8 at 0.4015 0.0702 0.5962
S ×8 at 0.7506 0.8282 0.7581
Volume 136.2 Å³ per formula unit, formation energy -462 kJ/mol

---

### Na2CdSnS4
Space group I-4 (No. 82), 16 atoms in the conventional cell
Cell: a = 6.435 Å, c = 10.021 Å
Na ×2 at 0.0000 0.0000 0.5000
Na ×2 at 0.5000 0.0000 0.7500
Cd ×2 at 0.5000 0.5000 0.5000
Sn ×2 at 0.0000 0.5000 0.7500
S ×8 at 0.7654 0.7116 0.6259
Volume 207.5 Å³ per formula unit, formation energy -737 kJ/mol

---

### Na6CdSn4S12
Space group C2/m (No. 12), 46 atoms in the conventional cell
Cell: a = 13.299 Å, b = 11.354 Å, c = 6.531 Å, β = 99.47 °
Na ×8 at 0.2543 0.8421 0.7543
Na ×4 at 0.2558 0.0000 0.2392
Cd ×2 at 0.5000 0.5000 0.5000
Sn ×4 at 0.5000 0.8377 0.5000
Sn ×4 at 0.5000 0.3271 0.0000
S ×4 at 0.8932 0.0000 0.1135
S ×4 at 0.3889 0.0000 0.6050
S ×8 at 0.6110 0.8170 0.8527
S ×8 at 0.6098 0.3259 0.3603
Volume 486.4 Å³ per formula unit, formation energy -2058 kJ/mol